# ENi2B2 (C2/c), E = Sm, Tb, Dy and Ho (calculated, from a machine-learned potential, ±5 kJ/mol per atom)

SmNi2B2: a 8.478 Å; b 5.333 Å; c 6.877 Å; β 127.2 °; volume per formula unit 61.9 Å³; E–B distance 2.73 Å; energy of formation −247 kJ/mol. TbNi2B2: a 8.405 Å; b 5.255 Å; c 6.871 Å; β 127.0 °; volume per formula unit 60.6 Å³; E–B distance 2.70 Å; energy of formation −259 kJ/mol. DyNi2B2: a 8.384 Å; b 5.218 Å; c 6.877 Å; β 127.0 °; volume per formula unit 60.0 Å³; E–B distance 2.69 Å; energy of formation −264 kJ/mol. HoNi2B2: a 8.367 Å; b 5.196 Å; c 6.874 Å; β 127.0 °; volume per formula unit 59.6 Å³; E–B distance 2.68 Å; energy of formation −266 kJ/mol.

---

# XNi12B6 (Cmc2_1), X = Nd, Sm, Gd and Tb (±0.05 eV per atom)

| compound | a (Å) | b (Å) | c (Å) | volume per formula unit (Å³) | X–B distance (Å) | energy of formation (eV per formula unit) |
| --- | --- | --- | --- | --- | --- | --- |
| NdNi12B6 | 9.527 | 7.359 | 10.987 | 192.6 | 3.02 | -7.12 |
| SmNi12B6 | 9.515 | 7.349 | 10.966 | 191.7 | 3.00 | -7.08 |
| GdNi12B6 | 9.507 | 7.343 | 10.948 | 191.1 | 2.99 | -7.02 |
| TbNi12B6 | 9.503 | 7.338 | 10.932 | 190.6 | 2.97 | -7.01 |

---

# Crystal structures (±3 kJ/mol per atom)

Na3NiB2O6
Space group P2_1/c (No. 14), 48 atoms in the conventional cell
Cell: a = 5.391 Å, b = 9.249 Å, c = 10.823 Å, β = 115.12 °
Na ×4 at 0.9720 0.9406 0.1194
Na ×4 at 0.9509 0.6328 0.1282
Na ×4 at 0.4591 0.9590 0.6291
Ni ×4 at 0.5278 0.2838 0.6208
B ×4 at 0.9665 0.2992 0.1156
B ×4 at 0.4558 0.6409 0.6346
O ×4 at 0.3903 0.2973 0.4276
O ×4 at 0.7976 0.6813 0.9020
O ×4 at 0.2057 0.9108 0.3940
O ×4 at 0.1194 0.6654 0.3595
O ×4 at 0.6687 0.2421 0.8111
O ×4 at 0.5914 0.9977 0.8584
Volume 122.2 Å³ per formula unit, formation energy -2415 kJ/mol

---

NaNiBP2O11
Space group P6_122 (No. 178), 96 atoms in the conventional cell
Cell: a = 9.004 Å, c = 15.353 Å
Na ×6 at 0.4114 0.2057 0.0833
Ni ×6 at 0.1318 0.5659 0.0833
B ×6 at 0.6912 0.8456 0.0833
P ×12 at 0.1814 0.7941 0.2456
O ×12 at 0.1822 0.7574 0.3436
O ×12 at 0.5108 0.2174 0.9373
O ×12 at 0.1547 0.5279 0.9644
O ×12 at 0.0235 0.8110 0.2261
O ×12 at 0.3348 0.9590 0.2154
O ×6 at 0.0000 0.8434 0.8333
Volume 179.7 Å³ per formula unit, formation energy -2330 kJ/mol

---

Na3NiBSO7
Space group P2_1/m (No. 11), 26 atoms in the conventional cell
Cell: a = 5.180 Å, b = 6.609 Å, c = 8.835 Å, β = 91.33 °
Na ×2 at 0.7511 0.2500 0.4376
Na ×4 at 0.2399 0.9933 0.2568
Ni ×2 at 0.7670 0.7500 0.1643
B ×2 at 0.7292 0.7500 0.4334
S ×2 at 0.7167 0.2500 0.0807
O ×2 at 0.2945 0.2500 0.4150
O ×2 at 0.9642 0.7500 0.3608
O ×2 at 0.5193 0.7500 0.3319
O ×2 at 0.4353 0.2500 0.0449
O ×2 at 0.1402 0.7500 0.0609
O ×4 at 0.7842 0.0715 0.1733
Volume 151.2 Å³ per formula unit, formation energy -2522 kJ/mol